Relaxed crystal structures (computed, ±0.05 eV/atom)

PtHg4
Space group Im-3m (No. 229), 10 atoms in the conventional cell
Cell: a = 6.199 Å
Hg ×8 at 0.2500 0.2500 0.2500; neighbours 2 Pt at 2.68 Å, 6 Hg at 3.10 Å
Pt ×2 at 0.0000 0.0000 0.0000; neighbours 8 Hg at 2.68 Å
Volume 119.1 Å³ per formula unit, formation energy -0.148 eV/atom
Same arrangement of atoms: CrGa4, NiHg4, MnGa4

---

Pt3Hg
Space group Cmmm (No. 65), 8 atoms in the conventional cell
Cell: a = 5.731 Å, b = 7.826 Å, c = 2.830 Å
Hg ×2 at 0.0000 0.5000 0.0000; neighbours 10 Pt at 2.81–2.87 Å, 2 Hg at 2.83 Å
Pt ×2 at 0.0000 0.0000 0.0000; neighbours 10 Pt at 2.81–2.83 Å, 2 Hg at 2.87 Å
Pt ×4 at 0.7500 0.2500 0.5000; neighbours 4 Hg at 2.81 Å, 8 Pt at 2.81–2.87 Å
Volume 63.5 Å³ per formula unit, formation energy -0.036 eV/atom

---

Pt3Hg
Space group P4/mmm (No. 123), 4 atoms in the conventional cell
Cell: a = 2.833 Å, c = 7.938 Å
Hg ×1 at 0.5000 0.5000 0.0000; neighbours 4 Hg at 2.83 Å, 8 Pt at 2.87 Å
Pt ×2 at 0.0000 0.0000 0.7403; neighbours 8 Pt at 2.77–2.83 Å, 4 Hg at 2.87 Å
Pt ×1 at 0.5000 0.5000 0.5000; neighbours 12 Pt at 2.77–2.83 Å
Volume 63.7 Å³ per formula unit, formation energy -0.016 eV/atom
Same arrangement of atoms: TlIn3, FeCu3

---

Pt4Hg
Space group R-3m (No. 166), 15 atoms in the conventional cell
Cell: a = 2.827 Å, c = 34.099 Å
Hg ×3 at 0.0000 0.0000 0.0000; neighbours 6 Hg at 2.83 Å, 6 Pt at 2.86 Å
Pt ×6 at 0.6667 0.3333 0.9312; neighbours 9 Pt at 2.77–2.83 Å, 3 Hg at 2.86 Å
Pt ×6 at 0.3333 0.6667 0.8658; neighbours 12 Pt at 2.75–2.83 Å
Volume 78.6 Å³ per formula unit, formation energy 0.027 eV/atom
Same arrangement of atoms: Tl4Bi, Mg4Sc, Pb4Bi, MnAu4

---

PtHg2
Space group P4/mmm (No. 123), 3 atoms in the conventional cell
Cell: a = 4.689 Å, c = 2.928 Å
Hg ×2 at 0.0000 0.5000 0.5000; neighbours 4 Pt at 2.76 Å, 2 Hg at 2.93 Å
Pt ×1 at 0.0000 0.0000 0.0000; neighbours 8 Hg at 2.76 Å, 2 Pt at 2.93 Å
Volume 64.4 Å³ per formula unit, formation energy -0.142 eV/atom

---

Sc2PtHg
Space group Pmm2 (No. 25), 4 atoms in the conventional cell
Cell: a = 3.365 Å, b = 4.739 Å, c = 4.757 Å
Sc ×1 at 0.5000 0.0000 0.3833; neighbours 4 Pt at 2.88–2.95 Å, 4 Hg at 2.91 Å, 6 Sc at 3.30–3.41 Å
Sc ×1 at 0.5000 0.5000 0.8665; neighbours 4 Hg at 2.88–2.94 Å, 4 Pt at 2.91 Å, 6 Sc at 3.30–3.41 Å
Hg ×1 at 0.0000 0.5000 0.3585; neighbours 8 Sc at 2.88–2.94 Å, 2 Pt at 3.25 Å
Pt ×1 at 0.0000 0.0000 0.8917; neighbours 8 Sc at 2.88–2.95 Å, 2 Hg at 3.25 Å, 2 Pt at 3.36 Å
Volume 75.8 Å³ per formula unit, formation energy -0.847 eV/atom

---

Y2PtHg
Space group Amm2 (No. 38), 8 atoms in the conventional cell
Cell: a = 4.554 Å, b = 3.745 Å, c = 10.920 Å
Y ×2 at 0.0000 0.0000 0.1072; neighbours 3 Pt at 2.96–3.12 Å, 4 Hg at 3.02 Å, 10 Y at 3.75–4.55 Å
Y ×2 at 0.5000 0.0000 0.3897; neighbours 4 Pt at 3.01 Å, 3 Hg at 3.03–3.07 Å, 10 Y at 3.75–4.55 Å
Hg ×2 at 0.5000 0.5000 0.1668; neighbours 2 Pt at 2.93 Å, 7 Y at 3.02–3.07 Å
Pt ×2 at 0.0000 0.5000 0.3361; neighbours 2 Hg at 2.93 Å, 7 Y at 2.96–3.12 Å
Volume 93.1 Å³ per formula unit, formation energy -0.899 eV/atom

---

Rb3Hg20
Space group Pm-3n (No. 223), 46 atoms in the conventional cell
Cell: a = 10.710 Å
Rb ×6 at 0.5000 0.7500 0.0000; neighbours 20 Hg at 3.79–3.99 Å, 2 Rb at 5.35 Å
Hg ×24 at 0.3659 0.5000 0.2419; neighbours 5 Hg at 2.87–3.11 Å, 3 Rb at 3.92–3.99 Å
Hg ×6 at 0.2500 0.5000 0.0000; neighbours 4 Hg at 2.87 Å, 4 Rb at 3.79 Å
Hg ×8 at 0.7500 0.7500 0.7500; neighbours 6 Hg at 2.95 Å, 3 Rb at 3.79 Å
Hg ×2 at 0.5000 0.5000 0.5000; neighbours 12 Hg at 3.11 Å
Volume 614.2 Å³ per formula unit, formation energy -0.140 eV/atom
Same arrangement of atoms: Cs3Hg20